Crystal structure (computed, machine-learned potential, ±0.03 eV/atom)

CNClO
Space group P2_1/c (No. 14), 16 atoms in the conventional cell
Cell: a = 5.451 Å, b = 12.458 Å, c = 6.845 Å, β = 128.82 °
C ×4 at 0.0425 0.4157 0.7691; neighbours 1 O at 1.34 Å, 1 Cl at 1.73 Å
N ×4 at 0.6382 0.2998 0.5700; neighbours 1 O at 1.35 Å
Cl ×4 at 0.9021 0.4471 0.2008; neighbours 1 C at 1.73 Å
O ×4 at 0.7295 0.4032 0.6170; neighbours 1 C at 1.34 Å, 1 N at 1.35 Å
Volume 90.5 Å³ per formula unit, formation energy 1.247 eV/atom


Crystal structures (±0.05 eV per atom)

### Mg3Al2N4
Space group C2/c (No. 15), 36 atoms in the conventional cell
Cell: a = 9.842 Å, b = 7.226 Å, c = 5.418 Å, β = 90.22 °
Mg ×8 at 0.3882 0.6254 0.9704; neighbours 5 N at 2.13–2.44 Å
Mg ×4 at 0.5000 0.9011 0.7500; neighbours 6 N at 2.20–2.31 Å
Al ×8 at 0.6901 0.1240 0.6071; neighbours 4 N at 1.85–1.92 Å
N ×8 at 0.3809 0.6635 0.5641; neighbours 2 Al at 1.91 Å, 4 Mg at 2.15–2.31 Å
N ×8 at 0.6420 0.0910 0.9346; neighbours 2 Al at 1.85–1.87 Å, 4 Mg at 2.13–2.44 Å
Volume 96.3 Å³ per formula unit, formation energy -10.15 eV per formula unit

### Cs2InSbF6
Space group Fm-3m (No. 225), 40 atoms in the conventional cell
Cell: a = 9.542 Å
Cs ×8 at 0.7500 0.7500 0.2500; neighbours 12 F at 3.38 Å
In ×4 at 0.0000 0.0000 0.0000; neighbours 6 F at 2.59 Å
Sb ×4 at 0.5000 0.0000 0.0000; neighbours 6 F at 2.18 Å
F ×24 at 0.7287 0.0000 0.0000; neighbours 1 Sb at 2.18 Å, 1 In at 2.59 Å, 4 Cs at 3.38 Å
Volume 217.2 Å³ per formula unit, formation energy -24.57 eV per formula unit

### Cs4Na2ScGaF12
Space group R-3m (No. 166), 60 atoms in the conventional cell
Cell: a = 6.248 Å, c = 30.448 Å
Cs ×6 at 0.3333 0.6667 0.3866; neighbours 12 F at 3.12–3.40 Å
Cs ×6 at 0.3333 0.6667 0.5378; neighbours 12 F at 3.09–3.22 Å
Na ×6 at 0.0000 0.0000 0.5952; neighbours 6 F at 2.21–2.34 Å
Sc ×3 at 0.6667 0.3333 0.3333; neighbours 6 F at 2.01 Å
Ga ×3 at 0.0000 0.0000 0.5000; neighbours 6 F at 1.89 Å
F ×18 at 0.8594 0.7187 0.5370; neighbours 1 Ga at 1.89 Å, 1 Na at 2.34 Å, 4 Cs at 3.09–3.14 Å
F ×18 at 0.8193 0.6385 0.3712; neighbours 1 Sc at 2.01 Å, 1 Na at 2.21 Å, 4 Cs at 3.16–3.40 Å
Volume 343.1 Å³ per formula unit, formation energy -67.15 eV per formula unit

### Li3TiV4O8
Space group C2/m (No. 12), 32 atoms in the conventional cell
Cell: a = 10.140 Å, b = 5.843 Å, c = 5.908 Å, β = 125.01 °
Li ×4 at 0.2500 0.7500 0.5000; neighbours 6 O at 2.09–2.10 Å
Li ×2 at 0.5000 0.5000 0.5000; neighbours 6 O at 2.11–2.17 Å
Ti ×2 at 0.5000 0.0000 0.0000; neighbours 6 O at 1.98–2.04 Å
V ×2 at 0.0000 0.0000 0.0000; neighbours 6 O at 2.08 Å
V ×4 at 0.2500 0.2500 0.0000; neighbours 6 O at 2.05 Å
V ×2 at 0.5000 0.0000 0.5000; neighbours 6 O at 2.08 Å
O ×4 at 0.7612 0.5000 0.7670; neighbours 1 Ti at 1.98 Å, 2 V at 2.05 Å, 3 Li at 2.10–2.17 Å
O ×8 at 0.5012 0.2458 0.7556; neighbours 1 Ti at 2.04 Å, 3 V at 2.07 Å, 2 Li at 2.09–2.11 Å
O ×4 at 0.7500 0.0000 0.7549; neighbours 4 V at 2.06–2.08 Å, 2 Li at 2.10 Å
Volume 143.4 Å³ per formula unit, formation energy -40.40 eV per formula unit